# Crystal structures of Co2P3O10 (calculated, ±2 kcal/mol)

1) P-1, 187.0 Å³ per formula unit, energy above the lowest 11.3 kcal/mol; a = 7.162 Å, b = 7.374 Å, c = 7.813 Å, α = 76.2 °, β = 74.5 °, γ = 72.7 °
   Co: 5 O at 1.82–2.23 Å
   P: 4 O at 1.48–1.62 Å
   O: 1 to 2 P at 1.48–1.62 Å, 0 to 2 Co at 1.82–2.23 Å

2) P-1, 168.3 Å³ per formula unit, energy above the lowest 0.0 kcal/mol; a = 4.605 Å, b = 8.382 Å, c = 8.800 Å, α = 90.9 °, β = 97.6 °, γ = 90.2 °
   Co: 6 O at 1.83–2.20 Å
   P: 4 O at 1.47–1.59 Å
   O: 1 to 2 P at 1.47–1.59 Å, 0 to 2 Co at 1.83–2.20 Å

# Crystal structures of Co2PO5 (±7 meV/atom)

1) Imma, 85.9 Å³ per formula unit, relative energy 5 meV/atom
   Co: 6 O at 1.92–2.05 Å
   Co: 6 O at 2.02–2.12 Å
   P: 4 O at 1.53 Å
   O: 1 P at 1.54 Å, 2 Co at 2.05 Å
   O: 1 P at 1.53 Å, 2 Co at 2.02 Å
   O: 4 Co at 1.92–2.12 Å

2) C2/c, 85.6 Å³ per formula unit, relative energy 0 meV/atom
   Co: 6 O at 2.03–2.13 Å
   Co: 6 O at 1.90–2.05 Å
   P: 4 O at 1.53 Å
   O: 1 P at 1.53 Å, 2 Co at 2.04 Å
   O: 1 P at 1.53 Å, 2 Co at 2.03 Å
   O: 4 Co at 1.90–2.13 Å